Crystal structures (computed, ±0.05 eV per atom)

Ba2HgSn
Space group Fm-3m (No. 225), 16 atoms in the conventional cell
Cell: a = 8.318 Å
Ba ×8 at 0.2500 0.7500 0.2500; neighbours 4 Sn at 3.60 Å, 4 Hg at 3.60 Å, 6 Ba at 4.16 Å
Sn ×4 at 0.0000 0.0000 0.0000; neighbours 8 Ba at 3.60 Å
Hg ×4 at 0.0000 0.5000 0.0000; neighbours 8 Ba at 3.60 Å
Volume 143.9 Å³ per formula unit, formation energy -2.95 eV per formula unit
Same arrangement of atoms: Yb2AgGe, NaBa2In, Sc2CuZn, Ca2TlPb

BaSrHg2
Space group Fm-3m (No. 225), 16 atoms in the conventional cell
Cell: a = 8.051 Å
Ba ×4 at 0.0000 0.0000 0.5000; neighbours 8 Hg at 3.49 Å, 6 Sr at 4.03 Å
Sr ×4 at 0.5000 0.5000 0.0000; neighbours 8 Hg at 3.49 Å, 6 Ba at 4.03 Å
Hg ×8 at 0.7500 0.7500 0.7500; neighbours 4 Ba at 3.49 Å, 4 Sr at 3.49 Å
Volume 130.4 Å³ per formula unit, formation energy -2.34 eV per formula unit
Same arrangement of atoms: CaMgTl2, EuHg2In, SrCaIn2, Mg2LaEr

Ba2HgTl
Space group Fm-3m (No. 225), 16 atoms in the conventional cell
Cell: a = 8.301 Å
Ba ×8 at 0.7500 0.7500 0.7500; neighbours 4 Tl at 3.59 Å, 4 Hg at 3.59 Å, 6 Ba at 4.15 Å
Tl ×4 at 0.5000 0.5000 0.5000; neighbours 8 Ba at 3.59 Å
Hg ×4 at 0.0000 0.5000 0.5000; neighbours 8 Ba at 3.59 Å
Volume 143.0 Å³ per formula unit, formation energy -2.31 eV per formula unit
Same arrangement of atoms: Pm2CuSn, Ho2PtCu, NaSr2Cd, Lu2PdCu

BaHg2Tl
Space group Fm-3m (No. 225), 16 atoms in the conventional cell
Cell: a = 7.691 Å
Ba ×4 at 0.5000 0.5000 0.5000; neighbours 8 Hg at 3.33 Å, 6 Tl at 3.85 Å
Tl ×4 at 0.0000 0.0000 0.0000; neighbours 8 Hg at 3.33 Å, 6 Ba at 3.85 Å
Hg ×8 at 0.7500 0.2500 0.7500; neighbours 4 Tl at 3.33 Å, 4 Ba at 3.33 Å
Volume 113.7 Å³ per formula unit, formation energy -1.90 eV per formula unit
Same arrangement of atoms: LaEuHg2, LiCdHg2, DyTmCu2, Be2PdAu

Ba20Zn5Hg99
Space group F-43m (No. 216), 496 atoms in the conventional cell
Cell: a = 23.159 Å
Ba ×16 at 0.1537 0.8463 0.8463
Ba ×16 at 0.9042 0.0958 0.0958
Ba ×24 at 0.2500 0.7500 0.4322
Ba ×24 at 0.5000 0.5000 0.3021
Zn ×4 at 0.2500 0.2500 0.7500
Zn ×16 at 0.6185 0.3815 0.3815
Hg ×96 at 0.0139 0.7808 0.8692
Hg ×48 at 0.0433 0.8651 0.9567
Hg ×48 at 0.6028 0.2540 0.3972
Hg ×48 at 0.1102 0.7030 0.8898
Hg ×16 at 0.5509 0.4491 0.4491
Hg ×16 at 0.4255 0.5745 0.5745
Hg ×16 at 0.2966 0.7034 0.7034
Hg ×16 at 0.6844 0.3156 0.3156
Hg ×16 at 0.8206 0.1794 0.1794
Hg ×48 at 0.1481 0.4917 0.8519
Hg ×24 at 0.2500 0.7500 0.5831
Hg ×4 at 0.0000 0.0000 0.0000
Volume 3105.2 Å³ per formula unit, formation energy -50.46 eV per formula unit

LiBa2HoRuO6
Space group Immm (No. 71), 22 atoms in the conventional cell
Cell: a = 5.846 Å, b = 5.925 Å, c = 8.694 Å
Ba ×4 at 0.5000 0.5000 0.7081; neighbours 12 O at 2.82–3.24 Å
Li ×2 at 0.5000 0.5000 0.0000; neighbours 4 O at 2.01 Å
Ho ×2 at 0.5000 0.0000 0.5000; neighbours 6 O at 2.16–2.34 Å
Ru ×2 at 0.5000 0.0000 0.0000; neighbours 6 O at 2.00 Å
O ×8 at 0.7316 0.7498 0.0000; neighbours 1 Li at 2.01 Å, 1 Ru at 2.01 Å, 1 Ho at 2.16 Å, 4 Ba at 2.82–3.24 Å
O ×4 at 0.0000 0.5000 0.7304; neighbours 1 Ru at 2.00 Å, 1 Ho at 2.34 Å, 4 Ba at 2.93–3.01 Å
Volume 150.6 Å³ per formula unit, formation energy -27.83 eV per formula unit

Li3Ba2Ho3W8O32
Space group P1 (No. 1), 48 atoms in the conventional cell
Cell: a = 5.192 Å, b = 6.829 Å, c = 18.662 Å, α = 88.47 °, β = 89.59 °, γ = 68.04 °
Ba ×1 at 0.9629 0.0601 0.2571; neighbours 10 O at 2.64–3.22 Å
Ba ×1 at 0.0299 0.9371 0.7443; neighbours 10 O at 2.62–3.16 Å
Li ×1 at 0.7132 0.6292 0.2618; neighbours 5 O at 1.98–2.15 Å
Li ×1 at 0.2993 0.3627 0.7428; neighbours 5 O at 1.96–2.11 Å
Li ×1 at 0.8833 0.2401 0.4504; neighbours 4 O at 2.03–2.47 Å
Ho ×1 at 0.8692 0.2897 0.0348; neighbours 8 O at 2.25–2.47 Å
Ho ×1 at 0.1350 0.7125 0.5295; neighbours 8 O at 2.28–2.48 Å
Ho ×1 at 0.1490 0.7004 0.9696; neighbours 8 O at 2.27–2.48 Å
W ×1 at 0.5370 0.9179 0.4087; neighbours 6 O at 1.77–2.78 Å
W ×1 at 0.5584 0.8706 0.0955; neighbours 5 O at 1.74–2.37 Å
W ×1 at 0.4094 0.1273 0.5908; neighbours 5 O at 1.78–2.59 Å
W ×1 at 0.4589 0.1169 0.9068; neighbours 5 O at 1.75–2.42 Å
W ×1 at 0.2769 0.4642 0.3479; neighbours 5 O at 1.76–2.49 Å
W ×1 at 0.2880 0.4757 0.1571; neighbours 5 O at 1.76–2.39 Å
W ×1 at 0.7326 0.5239 0.6545; neighbours 5 O at 1.76–2.83 Å
W ×1 at 0.7323 0.5152 0.8474; neighbours 5 O at 1.76–2.52 Å
O ×1 at 0.8074 0.7035 0.4503; neighbours 1 W at 1.77 Å, 1 Ho at 2.28 Å
O ×1 at 0.5348 0.6530 0.0427; neighbours 1 W at 1.85 Å, 2 Ho at 2.35–2.45 Å
O ×1 at 0.1588 0.3561 0.5475; neighbours 1 W at 1.79 Å, 1 Ho at 2.41 Å
O ×1 at 0.4887 0.3341 0.9580; neighbours 1 W at 1.84 Å, 2 Ho at 2.37–2.48 Å
O ×1 at 0.5161 0.4182 0.2708; neighbours 2 W at 1.85–2.39 Å, 1 Li at 2.06 Å, 1 Ba at 2.68 Å
O ×1 at 0.0673 0.3971 0.2125; neighbours 1 W at 1.76 Å, 1 Li at 2.15 Å, 1 Ba at 2.67 Å
O ×1 at 0.4882 0.5866 0.7280; neighbours 2 W at 1.81–2.52 Å, 1 Li at 2.11 Å, 1 Ba at 2.69 Å
O ×1 at 0.9439 0.5904 0.7872; neighbours 2 W at 1.76–2.83 Å, 1 Li at 2.10 Å, 1 Ba at 2.67 Å
O ×1 at 0.4534 0.8426 0.3248; neighbours 1 W at 1.77 Å, 1 Li at 1.98 Å, 1 Ba at 2.72 Å
O ×1 at 0.7322 0.8189 0.1776; neighbours 1 W at 1.74 Å, 1 Li at 2.03 Å, 1 Ba at 2.82 Å
O ×1 at 0.5470 0.1746 0.6730; neighbours 1 W at 1.78 Å, 1 Li at 1.96 Å, 1 Ba at 2.75 Å
O ×1 at 0.2849 0.1691 0.8243; neighbours 1 W at 1.75 Å, 1 Li at 2.01 Å, 1 Ba at 2.87 Å
O ×1 at 0.6554 0.1292 0.3866; neighbours 2 W at 1.80–2.49 Å, 1 Li at 2.03 Å, 1 Ba at 2.84 Å
O ×1 at 0.2412 0.0902 0.1045; neighbours 1 W at 1.78 Å, 1 Ho at 2.29 Å, 1 Ba at 3.22 Å
O ×1 at 0.2878 0.9149 0.6094; neighbours 1 W at 1.81 Å, 1 Ho at 2.39 Å, 1 Ba at 2.82 Å
O ×1 at 0.7776 0.8983 0.8964; neighbours 1 W at 1.78 Å, 1 Ho at 2.32 Å, 1 Ba at 3.16 Å
O ×1 at 0.3873 0.5377 0.4296; neighbours 1 W at 1.78 Å, 1 Ho at 2.35 Å
O ×1 at 0.0967 0.5130 0.0710; neighbours 1 W at 1.85 Å, 2 Ho at 2.33–2.36 Å
O ×1 at 0.5659 0.4972 0.5754; neighbours 1 W at 1.76 Å, 1 Ho at 2.32 Å
O ×1 at 0.9287 0.4737 0.9316; neighbours 1 W at 1.84 Å, 2 Ho at 2.35 Å
O ×1 at 0.2355 0.9725 0.4658; neighbours 1 W at 1.81 Å, 1 Li at 2.06 Å, 1 Ho at 2.33 Å
O ×1 at 0.7877 0.9563 0.0386; neighbours 1 W at 1.83 Å, 2 Ho at 2.42–2.47 Å
O ×1 at 0.7028 0.0331 0.5329; neighbours 2 W at 1.78–2.71 Å, 1 Li at 2.47 Å, 1 Ho at 2.48 Å
O ×1 at 0.2302 0.0318 0.9632; neighbours 1 W at 1.82 Å, 2 Ho at 2.45 Å
O ×1 at 0.1055 0.2837 0.3624; neighbours 2 W at 1.78–2.78 Å, 1 Li at 2.08 Å, 1 Ba at 2.79 Å
O ×1 at 0.6275 0.2857 0.1347; neighbours 1 W at 1.81 Å, 1 Ho at 2.25 Å, 1 Ba at 2.91 Å
O ×1 at 0.8932 0.7120 0.6376; neighbours 1 W at 1.79 Å, 1 Ho at 2.37 Å, 1 Ba at 2.80 Å
O ×1 at 0.3904 0.7027 0.8676; neighbours 1 W at 1.80 Å, 1 Ho at 2.27 Å, 1 Ba at 3.00 Å
O ×1 at 0.0076 0.6939 0.3164; neighbours 1 W at 1.76 Å, 1 Li at 2.03 Å, 1 Ba at 2.64 Å
O ×1 at 0.2932 0.7306 0.1698; neighbours 2 W at 1.77–2.37 Å, 1 Ba at 2.82 Å
O ×1 at 0.0098 0.2892 0.6810; neighbours 2 W at 1.77–2.59 Å, 1 Li at 2.11 Å, 1 Ba at 2.62 Å
O ×1 at 0.7180 0.2665 0.8296; neighbours 2 W at 1.77–2.42 Å, 1 Ba at 2.77 Å
Volume 613.5 Å³ per formula unit, formation energy -130.37 eV per formula unit

Ba2MgHoNbO6
Space group R3m (No. 160), 33 atoms in the conventional cell
Cell: a = 5.842 Å, c = 17.567 Å
Ba ×3 at 0.6667 0.3333 0.0579; neighbours 9 O at 2.88–2.93 Å
Ba ×3 at 0.0000 0.0000 0.3021; neighbours 9 O at 2.51–3.02 Å
Ho ×3 at 0.3333 0.6667 0.1720; neighbours 6 O at 2.29–2.51 Å
Mg ×3 at 0.0000 0.0000 0.1333; neighbours 3 O at 1.95 Å
Nb ×3 at 0.6667 0.3333 0.3153; neighbours 6 O at 1.94–2.23 Å
O ×9 at 0.9957 0.4978 0.2590; neighbours 1 Nb at 1.94 Å, 1 Ho at 2.29 Å, 3 Ba at 2.88–3.02 Å
O ×9 at 0.1586 0.8414 0.0704; neighbours 1 Mg at 1.95 Å, 1 Nb at 2.23 Å, 1 Ho at 2.51 Å, 3 Ba at 2.51–2.93 Å
Volume 173.1 Å³ per formula unit, formation energy -30.58 eV per formula unit
Same arrangement of atoms: Ba2MgTmNbO6, Ba2MgDyNbO6, Ba2MgYNbO6, Ba2MgPrNbO6